## Lowest-energy products of mixtures of solids, 0 K (computed)

TbI3 + Pd: no products of lower energy found
NbCl5 + BaCl2: no products of lower energy found
MnF2 + LiF: no products of lower energy found
BaF2 + Na: no products of lower energy found
PaCl5 + LaCl3: no products of lower energy found
K2O + Be = 2 K + BeO   -2.70 ± 0.08 eV
HfCl4 + 4 Cs = Hf + 4 CsCl   -8.01 ± 0.18 eV
CeBr3 + NaBr: no products of lower energy found
SrSe + Np: no products of lower energy found
16 UTe3 + 24 Ti = 3 Ti3Te4 + 3 Ti5Te4 + 8 U2Te3   -30.92 ± 1.5 eV

TbI3 + 3 Rb = Tb + 3 RbI   -421 ± 13 kJ/mol
USe3 + RuSe2: no products of lower energy found

TbI3 + MnI2: no products of lower energy found

XeF6 + 3 Ca = Xe + 3 CaF2
Formation energies (kcal/mol): XeF6 -80.1; Ca 0.0; Xe 0.0; CaF2 -294.6.
ΔE = 1×(0.0) + 3×(-294.6) − 1×(-80.1) − 3×(0.0) ≈ -804 ± 5 kcal/mol

SrBr2 + 2 Cs = Sr + 2 CsBr
Formation energies (kcal/mol): SrBr2 -170; Cs 0; Sr 0; CsBr -96.
ΔE = 1×(0) + 2×(-96) − 1×(-170) − 2×(0) = -22 ± 2 kcal/mol

## Coordination of Tb by I alone, 22 crystal sites

neighbours  share
5           59%
6           36%
3           5%

## TbXIn2 (Fm-3m), X = Dy, Ho, Tm and Lu (±1.2 kcal/mol per atom)

TbDyIn2: a 7.444 Å; volume per formula unit 103.1 Å³; energy of formation −55 kcal/mol. TbHoIn2: a 7.429 Å; volume per formula unit 102.5 Å³; energy of formation −55 kcal/mol. TbTmIn2: a 7.409 Å; volume per formula unit 101.7 Å³; energy of formation −53 kcal/mol. TbLuIn2: a 7.382 Å; volume per formula unit 100.6 Å³; energy of formation −50 kcal/mol.

## Polymorphs of BaTbInWO6 (±7 meV/atom)

1) F-43m, 146.5 Å³ per formula unit, energy above the lowest 3 meV/atom; a = 8.368 Å
   Ba (0.250, 0.250, 0.250): 12 O at 2.96 Å
   Tb (0.000, 0.500, 0.000): 6 O at 2.26 Å
   In (0.750, 0.750, 0.750): 12 O at 2.96 Å
   W (0.000, 0.000, 0.000): 6 O at 1.92 Å
   O (0.770, 0.000, 0.000): 1 W at 1.92 Å, 1 Tb at 2.26 Å, 2 In at 2.96 Å, 2 Ba at 2.96 Å
2) P4_2/mmc, 146.6 Å³ per formula unit, energy above the lowest 0 meV/atom; a = 5.915 Å, c = 8.380 Å
   Ba (0.500, 0.500, 0.750): 12 O at 2.92–2.96 Å
   Tb (0.000, 0.500, 0.500): 6 O at 2.26 Å
   In (0.000, 0.000, 0.250): 4 O at 2.96 Å
   W (0.000, 0.500, 0.000): 6 O at 1.92 Å
   O (0.763, 0.277, 0.000): 1 W at 1.93 Å, 1 Tb at 2.26 Å, 2 Ba at 2.92 Å
   O (0.000, 0.500, 0.770): 1 W at 1.92 Å, 1 Tb at 2.27 Å, 2 Ba at 2.96 Å, 2 In at 2.96 Å